## Relaxed crystal structure (computed, from a machine-learned potential, ±1.2 kcal/mol per atom)

### Zn3H8As2O12
Space group P-1 (No. 2), 25 atoms in the conventional cell
Cell: a = 5.401 Å, b = 5.920 Å, c = 7.592 Å, α = 92.56 °, β = 94.85 °, γ = 91.17 °
Zn ×1 at 0.5000 0.0000 0.5000; neighbours 6 O at 2.06–2.16 Å
Zn ×2 at 0.8138 0.2398 0.8983; neighbours 4 O at 1.94–1.98 Å
As ×2 at 0.3362 0.2613 0.1309; neighbours 4 O at 1.67–1.70 Å
H ×2 at 0.2508 0.2306 0.7264; neighbours 1 O at 0.98 Å
H ×2 at 0.1012 0.2284 0.5402; neighbours 1 O at 0.98 Å
H ×2 at 0.7455 0.3969 0.5312; neighbours 1 O at 0.98 Å
H ×2 at 0.7644 0.3035 0.3349; neighbours 1 O at 0.98 Å
O ×2 at 0.2220 0.4842 0.2379; neighbours 1 As at 1.67 Å, 1 Zn at 1.98 Å
O ×2 at 0.6382 0.3070 0.1063; neighbours 1 As at 1.68 Å, 1 Zn at 1.94 Å
O ×2 at 0.3119 0.0272 0.2517; neighbours 1 As at 1.70 Å, 2 Zn at 1.98–2.08 Å
O ×2 at 0.1707 0.1961 0.9375; neighbours 1 As at 1.68 Å, 1 Zn at 1.95 Å
O ×2 at 0.2691 0.2373 0.5990; neighbours 2 H at 0.98 Å, 1 Zn at 2.06 Å
O ×2 at 0.7723 0.2606 0.4585; neighbours 2 H at 0.98 Å, 1 Zn at 2.16 Å
Volume 241.6 Å³ per formula unit, formation energy -829 kcal/mol

## Relaxed crystal structures (±0.05 eV/atom)

Na2Cr2H2O7
Space group P2_1 (No. 4), 52 atoms in the conventional cell
Cell: a = 6.631 Å, b = 9.421 Å, c = 12.403 Å, β = 98.67 °
Na ×2; neighbours 5 O at 2.26–2.54 Å
Na ×2; neighbours 6 O at 2.28–2.97 Å
Na ×2; neighbours 6 O at 2.32–2.75 Å
Na ×2; neighbours 5 O at 2.27–2.43 Å
Cr ×2; neighbours 4 O at 1.61–1.79 Å
Cr ×2; neighbours 4 O at 1.61–1.80 Å
Cr ×2; neighbours 4 O at 1.60–1.80 Å
Cr ×2; neighbours 4 O at 1.60–1.79 Å
H ×2
H ×2
H ×2
H ×2
O ×2; neighbours 1 Cr at 1.63 Å, 2 Na at 2.40–2.43 Å
O ×2; neighbours 1 Cr at 1.62 Å, 2 Na at 2.35–2.40 Å
O ×2; neighbours 1 Cr at 1.62 Å, 2 Na at 2.43–2.54 Å
O ×2; neighbours 2 Cr at 1.80 Å, 1 Na at 2.47 Å
O ×2; neighbours 1 Cr at 1.62 Å, 2 Na at 2.34–2.97 Å
O ×2; neighbours 1 Cr at 1.60 Å, 1 Na at 2.26 Å
O ×2; neighbours 1 Cr at 1.62 Å, 2 Na at 2.38–2.68 Å
O ×2; neighbours 1 Cr at 1.61 Å, 1 Na at 2.32 Å
O ×2; neighbours 2 Cr at 1.79 Å, 1 Na at 2.35 Å
O ×2; neighbours 1 Cr at 1.62 Å, 2 Na at 2.32–2.44 Å
O ×2; neighbours 1 Cr at 1.60 Å, 1 Na at 2.27 Å
O ×2; neighbours 1 Cr at 1.63 Å, 2 Na at 2.33–2.43 Å
O ×2; neighbours 1 Cr at 1.61 Å, 1 Na at 2.32 Å
O ×2; neighbours 1 Cr at 1.61 Å, 2 Na at 2.28–2.75 Å
Volume 191.5 Å³ per formula unit, formation energy −1.372 eV/atom

ErBi3O6
Space group R-3 (No. 148), 60 atoms in the conventional cell
Cell: a = 10.408 Å, c = 10.927 Å
Er ×3; neighbours 6 O at 2.24 Å
Er ×3; neighbours 6 O at 2.25 Å
Bi ×18; neighbours 5 O at 2.10–2.78 Å
O ×18; neighbours 2 Bi at 2.10–2.38 Å, 1 Er at 2.24 Å
O ×18; neighbours 3 Bi at 2.16–2.78 Å, 1 Er at 2.25 Å
Volume 170.9 Å³ per formula unit, formation energy −1.809 eV/atom

LiVO2F2
Space group P2_1/c (No. 14), 24 atoms in the conventional cell
Cell: a = 7.196 Å, b = 4.787 Å, c = 7.414 Å, β = 103.63 °
Li ×4; neighbours 4 F at 1.86–2.22 Å, 1 O at 2.24 Å
V ×4; neighbours 4 O at 1.61–2.36 Å, 2 F at 1.86–1.93 Å
O ×4; neighbours 2 V at 1.70–1.94 Å
O ×4; neighbours 2 V at 1.61–2.36 Å, 1 Li at 2.24 Å
F ×4; neighbours 1 V at 1.86 Å, 2 Li at 1.99–2.22 Å
F ×4; neighbours 2 Li at 1.86 Å, 1 V at 1.93 Å
Volume 62.0 Å³ per formula unit, formation energy −2.728 eV/atom

Sr3Os2H5O8
Space group P-1 (No. 2), 36 atoms in the conventional cell
Cell: a = 5.856 Å, b = 9.743 Å, c = 10.284 Å, α = 114.67 °, β = 96.03 °, γ = 92.05 °
Sr ×2; neighbours 6 O at 2.41–2.76 Å, 1 H at 2.75 Å
Sr ×2; neighbours 6 O at 2.36–2.77 Å, 1 H at 2.36 Å
Sr ×2; neighbours 6 O at 2.44–2.56 Å
H ×2; neighbours 1 Os at 1.67 Å, 1 Sr at 2.36 Å
H ×2; neighbours 1 O at 1.01 Å
H ×2; neighbours 1 Os at 1.62 Å
H ×2; neighbours 1 O at 0.98 Å
H ×2; neighbours 1 Os at 1.65 Å, 1 Sr at 2.75 Å
Os ×2; neighbours 1 H at 1.67 Å, 5 O at 1.78–2.23 Å
Os ×2; neighbours 2 H at 1.62–1.65 Å, 3 O at 1.81–1.96 Å
O ×2; neighbours 2 H at 0.98–1.01 Å, 1 Os at 2.23 Å, 1 Sr at 2.77 Å
O ×2; neighbours 1 Os at 1.78 Å, 2 Sr at 2.46–2.56 Å
O ×2; neighbours 1 Os at 1.96 Å, 3 Sr at 2.36–2.55 Å
O ×2; neighbours 1 Os at 1.86 Å, 3 Sr at 2.52–2.76 Å
O ×2; neighbours 1 Os at 1.86 Å, 2 Sr at 2.38–2.50 Å
O ×2; neighbours 1 Os at 1.81 Å, 2 Sr at 2.44–2.68 Å
O ×2; neighbours 1 O at 1.52 Å, 1 Os at 2.23 Å, 2 Sr at 2.62–2.69 Å
O ×2; neighbours 1 Os at 1.96 Å, 3 Sr at 2.47–2.54 Å
Volume 264.1 Å³ per formula unit, formation energy −1.339 eV/atom

Y2Zr2O7
Space group Fd-3m (No. 227), 88 atoms in the conventional cell
Cell: a = 10.447 Å
Y ×16; neighbours 8 O at 2.26–2.49 Å
Zr ×16; neighbours 6 O at 2.07 Å
O ×48; neighbours 2 Zr at 2.07 Å, 2 Y at 2.49 Å
O ×8; neighbours 4 Y at 2.26 Å
Volume 142.5 Å³ per formula unit, formation energy −3.869 eV/atom

LaPd3C
Space group Pm-3m (No. 221), 5 atoms in the conventional cell
Cell: a = 4.329 Å
La ×1; neighbours 12 Pd at 3.06 Å, 6 La at 4.33 Å
Pd ×3; neighbours 2 C at 2.16 Å, 8 Pd at 3.06 Å, 4 La at 3.06 Å
C ×1; neighbours 6 Pd at 2.16 Å
Volume 81.1 Å³ per formula unit, formation energy −0.196 eV/atom